# Crystal structure (computed, from a machine-learned potential, ±0.7 kcal/mol per atom)

AlSe4Cl4
Space group Pca2_1 (No. 29), 72 atoms in the conventional cell
Cell: a = 14.572 Å, b = 10.472 Å, c = 13.269 Å
Al ×4 at 0.6122 0.2674 0.8212
Al ×4 at 0.2335 0.2396 0.0097
Se ×4 at 0.4977 0.2717 0.1327
Se ×4 at 0.1026 0.4639 0.2284
Se ×4 at 0.4584 0.9226 0.8765
Se ×4 at 0.6356 0.3923 0.3571
Se ×4 at 0.0392 0.9442 0.1258
Se ×4 at 0.8491 0.0580 0.7497
Se ×4 at 0.8629 0.3756 0.6119
Se ×4 at 0.9964 0.7116 0.3464
Cl ×4 at 0.5277 0.7581 0.3699
Cl ×4 at 0.7227 0.7868 0.8511
Cl ×4 at 0.7048 0.5820 0.5505
Cl ×4 at 0.8692 0.2106 0.1694
Cl ×4 at 0.9039 0.7637 0.5713
Cl ×4 at 0.8529 0.4653 0.3355
Cl ×4 at 0.1966 0.8404 0.9227
Cl ×4 at 0.1894 0.0888 0.5765
Volume 253.1 Å³ per formula unit, formation energy -188 kcal/mol